# Relaxed crystal structures (computed, from a machine-learned potential, ±0.7 kcal/mol per atom)

### CsLaNb6Br18
Space group P-31c (No. 163), 52 atoms in the conventional cell
Cell: a = 9.714 Å, c = 18.178 Å
Cs ×2 at 0.3333 0.6667 0.7500; neighbours 12 Br at 3.84–4.09 Å
La ×2 at 0.6667 0.3333 0.7500; neighbours 6 Br at 2.95 Å
Nb ×12 at 0.8427 0.0308 0.5658; neighbours 5 Br at 2.58–2.86 Å
Br ×12 at 0.6220 0.0637 0.6581; neighbours 1 Nb at 2.86 Å, 1 La at 2.95 Å, 1 Cs at 3.84 Å
Br ×12 at 0.0365 0.2294 0.6616; neighbours 2 Nb at 2.58 Å, 1 Cs at 4.09 Å
Br ×12 at 0.2673 0.4227 0.5004; neighbours 2 Nb at 2.58 Å
Volume 742.7 Å³ per formula unit, formation energy -794 kcal/mol

### Cs3LiBr4
Space group C222_1 (No. 20), 32 atoms in the conventional cell
Cell: a = 11.263 Å, b = 13.859 Å, c = 8.039 Å
Cs ×4 at 0.5000 0.7861 0.2500; neighbours 8 Br at 3.59–4.46 Å
Cs ×8 at 0.7374 0.9318 0.7254; neighbours 7 Br at 3.48–3.88 Å
Li ×4 at 0.5000 0.3862 0.2500; neighbours 4 Br at 2.49–2.58 Å
Br ×8 at 0.3127 0.6918 0.6552; neighbours 1 Li at 2.49 Å, 5 Cs at 3.51–4.10 Å
Br ×4 at 0.4858 0.0000 0.5000; neighbours 6 Cs at 3.48–3.59 Å
Br ×4 at 0.0305 0.0000 0.5000; neighbours 2 Li at 2.58 Å, 6 Cs at 3.55–4.46 Å
Volume 313.7 Å³ per formula unit, formation energy -360 kcal/mol

### Cs3Li2Br5
Space group Cm (No. 8), 20 atoms in the conventional cell
Cell: a = 7.419 Å, b = 24.952 Å, c = 4.318 Å, β = 125.54 °
Cs ×4 at 0.5235 0.1207 0.2786; neighbours 9 Br at 3.60–4.46 Å
Cs ×2 at 0.5266 0.5000 0.7853; neighbours 8 Br at 3.63–3.72 Å
Li ×4 at 0.4943 0.2840 0.2460; neighbours 4 Br at 2.48–2.53 Å
Br ×2 at 0.0278 0.5000 0.7855; neighbours 8 Cs at 3.70–3.72 Å
Br ×4 at 0.0834 0.2643 0.8354; neighbours 3 Li at 2.53 Å, 3 Cs at 3.60–4.46 Å
Br ×4 at 0.5312 0.3828 0.2881; neighbours 1 Li at 2.48 Å, 6 Cs at 3.63–3.76 Å
Volume 325.2 Å³ per formula unit, formation energy -452 kcal/mol

### CsLi2Br3
Space group Immm (No. 71), 12 atoms in the conventional cell
Cell: a = 4.595 Å, b = 5.576 Å, c = 13.113 Å
Cs ×2 at 0.0000 0.0000 0.0000; neighbours 12 Br at 3.61–4.62 Å
Li ×4 at 0.5000 0.5000 0.8081; neighbours 5 Br at 2.52–2.81 Å
Br ×4 at 0.5000 0.0000 0.7814; neighbours 4 Li at 2.58–2.81 Å, 4 Cs at 3.67–4.62 Å
Br ×2 at 0.0000 0.0000 0.5000; neighbours 2 Li at 2.52 Å, 4 Cs at 3.61 Å
Volume 168.0 Å³ per formula unit, formation energy -260 kcal/mol

### CsLi2Br3
Space group C2/m (No. 12), 12 atoms in the conventional cell
Cell: a = 14.196 Å, b = 4.608 Å, c = 5.566 Å, β = 112.76 °
Cs ×2 at 0.0000 0.5000 0.5000; neighbours 12 Br at 3.61–4.62 Å
Li ×4 at 0.6922 0.5000 0.1853; neighbours 5 Br at 2.52–2.85 Å
Br ×4 at 0.7192 0.5000 0.7199; neighbours 4 Li at 2.58–2.85 Å, 4 Cs at 3.68–4.62 Å
Br ×2 at 0.0000 0.0000 0.0000; neighbours 2 Li at 2.52 Å, 4 Cs at 3.61 Å
Volume 167.9 Å³ per formula unit, formation energy -260 kcal/mol

### Cs2LiNdBr6
Space group Fm-3m (No. 225), 40 atoms in the conventional cell
Cell: a = 11.046 Å
Cs ×8 at 0.7500 0.7500 0.7500; neighbours 12 Br at 3.91 Å
Li ×4 at 0.5000 0.0000 0.0000; neighbours 6 Br at 2.69 Å
Nd ×4 at 0.5000 0.0000 0.5000; neighbours 6 Br at 2.83 Å
Br ×24 at 0.7566 0.0000 0.5000; neighbours 1 Li at 2.69 Å, 1 Nd at 2.83 Å, 4 Cs at 3.91 Å
Volume 337.0 Å³ per formula unit, formation energy -485 kcal/mol


Cs2LiPrBr6
Space group Fm-3m (No. 225), 40 atoms in the conventional cell
Cell: a = 11.071 Å
Cs ×8 at 0.7500 0.7500 0.2500
Li ×4 at 0.0000 0.0000 0.0000
Pr ×4 at 0.5000 0.5000 0.5000
Br ×24 at 0.7573 0.0000 0.0000
Volume 339.2 Å³ per formula unit, formation energy -484 kcal/mol
Same arrangement of atoms: Ba2FeWO6, Cs2KYCl6, Cs2NaGdCl6, Cs2CuPrCl6

Cs2LiTaBr6
Space group Fm-3m (No. 225), 40 atoms in the conventional cell
Cell: a = 10.677 Å
Cs ×8 at 0.2500 0.2500 0.2500
Li ×4 at 0.0000 0.0000 0.0000
Ta ×4 at 0.5000 0.5000 0.5000
Br ×24 at 0.2456 0.5000 0.0000
Volume 304.3 Å³ per formula unit, formation energy -355 kcal/mol
Same arrangement of atoms: Cs2LiMoBr6, Cs2RbSbBr6, Rb2NaYCl6, Cs2CuInCl6

CsLuTa6Br18
Space group P-31c (No. 163), 52 atoms in the conventional cell
Cell: a = 9.605 Å, c = 17.972 Å
Cs ×2 at 0.3333 0.6667 0.7500
Lu ×2 at 0.6667 0.3333 0.7500
Ta ×12 at 0.8478 0.0380 0.5656
Br ×12 at 0.6323 0.0828 0.6618
Br ×12 at 0.0456 0.2361 0.6624
Br ×12 at 0.2806 0.4249 0.5011
Volume 717.9 Å³ per formula unit, formation energy -773 kcal/mol
Same arrangement of atoms: CsErTa6Cl18

CsMgBr3O6
Space group P1 (No. 1), 22 atoms in the conventional cell
Cell: a = 7.521 Å, b = 7.736 Å, c = 9.215 Å, α = 83.48 °, β = 89.07 °, γ = 65.74 °
Cs ×1 at 0.8039 0.7209 0.2789
Cs ×1 at 0.1914 0.0834 0.8759
Mg ×1 at 0.4293 0.4576 0.0189
Mg ×1 at 0.9913 0.0900 0.4696
Br ×1 at 0.7418 0.6126 0.9106
Br ×1 at 0.4569 0.8819 0.5605
Br ×1 at 0.3262 0.2369 0.2980
Br ×1 at 0.8290 0.2360 0.1826
Br ×1 at 0.6947 0.1182 0.6608
Br ×1 at 0.2898 0.5677 0.7315
O ×1 at 0.2541 0.4396 0.1832
O ×1 at 0.9835 0.0184 0.2517
O ×1 at 0.6151 0.5670 0.0704
O ×1 at 0.2174 0.8825 0.5754
O ×1 at 0.6540 0.1951 0.1055
O ×1 at 0.1234 0.2797 0.3899
O ×1 at 0.2477 0.6919 0.8823
O ×1 at 0.8036 0.9557 0.5358
O ×1 at 0.8573 0.2251 0.6504
O ×1 at 0.4007 0.3433 0.8360
O ×1 at 0.3466 0.0735 0.1951
O ×1 at 0.7422 0.3229 0.3368
Volume 242.7 Å³ per formula unit, formation energy -189 kcal/mol